## Polymorphs of Ca8Mn7CrO21 (computed, machine-learned potential, ±20 kJ/mol)

1) P1, 435.2 Å³ per formula unit, relative energy 27.7 kJ/mol
   Ca: 7 to 11 O at 2.23–3.12 Å
   Mn: 4 to 6 O at 1.81–2.32 Å
   Cr: 4 to 6 O at 1.71–2.13 Å
   O: 0 to 2 Mn at 1.81–2.32 Å, 2 to 4 Ca at 2.23–3.12 Å, 0 to 2 Cr at 1.71–2.13 Å

2) Pm, 434.2 Å³ per formula unit, relative energy 0.0 kJ/mol
   Ca: 7 to 10 O at 2.27–3.14 Å
   Mn: 5 to 6 O at 1.86–2.37 Å
   Cr: 4 O at 1.73 Å
   O: 0 to 1 Cr at 1.73 Å, 1 to 2 Mn at 1.86–2.37 Å, 2 to 4 Ca at 2.27–3.14 Å

* * *

## Polymorphs of Ca8Mn7CrO23 (±30 kJ/mol)

1) P1, 419.8 Å³ per formula unit, relative energy 0.0 kJ/mol
   Ca: 9 to 11 O at 2.27–3.12 Å
   Mn: 5 to 6 O at 1.85–2.24 Å
   Cr: 5 O at 1.72–1.95 Å
   O: 0 to 1 Cr at 1.72–1.95 Å, 1 to 2 Mn at 1.85–2.24 Å, 2 to 4 Ca at 2.27–3.12 Å
2) P1, 419.3 Å³ per formula unit, relative energy 3.0 kJ/mol
   Ca: 8 to 12 O at 2.23–3.15 Å
   Mn: 4 to 6 O at 1.80–2.54 Å
   Cr: 4 to 6 O at 1.71–2.12 Å
   O: 0 to 2 Mn at 1.80–2.54 Å, 2 to 4 Ca at 2.23–3.15 Å, 0 to 2 Cr at 1.71–2.12 Å

* * *

## Polymorphs of Ca8Mn7CrO24 (±6 kcal/mol)

a) Pm-3m, 414.1 Å³ per formula unit, relative energy 53.8 kcal/mol
   Ca: 12 O at 2.62–2.65 Å
   Mn: 6 O at 1.86 Å
   Cr: 6 O at 1.87 Å
   O: 1 to 2 Mn at 1.86 Å, 0 to 1 Cr at 1.87 Å, 4 Ca at 2.62–2.65 Å

b) Pm, 410.8 Å³ per formula unit, relative energy 0.0 kcal/mol
   Ca: 10 to 12 O at 2.29–3.14 Å
   Mn: 6 O at 1.87–1.92 Å
   Cr: 6 O at 1.85–1.95 Å
   O: 0 to 2 Cr at 1.85–1.95 Å, 3 to 4 Ca at 2.29–3.14 Å, 0 to 2 Mn at 1.87–1.92 Å

* * *

## Polymorphs of Ca8Mn7TiO20 (±7 meV/atom)

1) P1, 445.8 Å³ per formula unit, energy above the lowest 13 meV/atom
   Ca: 6 to 11 O at 2.21–3.13 Å
   Ti: 4 to 6 O at 1.76–2.18 Å
   Mn: 3 to 6 O at 1.83–2.37 Å
   O: 0 to 2 Mn at 1.83–2.37 Å, 2 to 4 Ca at 2.21–3.13 Å, 0 to 2 Ti at 1.76–2.18 Å
2) Cm, 431.5 Å³ per formula unit, energy above the lowest 0 meV/atom
   Ca: 8 to 9 O at 2.33–3.08 Å
   Ti: 5 O at 1.78–1.93 Å
   Mn: 5 O at 1.89–2.07 Å
   O: 0 to 1 Ti at 1.78–1.93 Å, 1 to 2 Mn at 1.89–2.07 Å, 2 to 4 Ca at 2.33–3.08 Å